# Relaxed crystal structures (computed, ±0.07 eV/atom)

TmB12
Space group Fm-3m (No. 225), 52 atoms in the conventional cell
Cell: a = 7.439 Å
Tm ×4 at 0.0000 0.5000 0.5000
B ×48 at 0.1692 0.6692 0.0000
Volume 102.9 Å³ per formula unit, formation energy -0.253 eV/atom

UB2
Space group P6/mmm (No. 191), 3 atoms in the conventional cell
Cell: a = 3.110 Å, c = 3.991 Å
U ×1 at 0.0000 0.0000 0.0000
B ×2 at 0.3333 0.6667 0.5000
Volume 33.4 Å³ per formula unit, formation energy -0.689 eV/atom

NpB3O8
Space group Pca2_1 (No. 29), 48 atoms in the conventional cell
Cell: a = 12.654 Å, b = 8.605 Å, c = 5.512 Å
Np ×4 at 0.8721 0.0560 0.5374
B ×4 at 0.9126 0.5523 0.9848
B ×4 at 0.0821 0.2643 0.8009
B ×4 at 0.9145 0.3768 0.6562
O ×4 at 0.1399 0.3499 0.6448
O ×4 at 0.9669 0.0656 0.2929
O ×4 at 0.9793 0.4580 0.4894
O ×4 at 0.8575 0.4674 0.8230
O ×4 at 0.7844 0.0309 0.7968
O ×4 at 0.8353 0.2750 0.5101
O ×4 at 0.8691 0.8229 0.4803
O ×4 at 0.9744 0.2461 0.7755
Volume 150.0 Å³ per formula unit, formation energy -2.503 eV/atom

PuNpB4
Space group P6/mmm (No. 191), 6 atoms in the conventional cell
Cell: a = 3.164 Å, c = 7.906 Å
Pu ×1 at 0.0000 0.0000 0.5000
Np ×1 at 0.0000 0.0000 0.0000
B ×4 at 0.6667 0.3333 0.7514
Volume 68.5 Å³ per formula unit, formation energy -0.568 eV/atom

B2O3
Space group P1 (No. 1), 100 atoms in the conventional cell
Cell: a = 10.321 Å, b = 10.583 Å, c = 10.645 Å, α = 90.25 °, β = 92.41 °, γ = 94.67 °
B: neighbours 2 to 4 O at 1.22–1.70 Å
O: neighbours 1 to 3 B at 1.22–1.70 Å
Volume 57.9 Å³ per formula unit, formation energy -2.569 eV/atom

# Relaxed crystal structures (±0.05 eV/atom)

Mg14ZrB
Space group P1 (No. 1), 16 atoms in the conventional cell
Cell: a = 5.913 Å, b = 6.402 Å, c = 9.594 Å, α = 88.00 °, β = 85.84 °, γ = 72.67 °
Mg ×1 at 0.9027 0.3603 0.9613
Mg ×1 at 0.3464 0.4779 0.0265
Mg ×1 at 0.8312 0.8947 0.5049
Mg ×1 at 0.9166 0.8651 0.9801
Mg ×1 at 0.3634 0.8762 0.4689
Mg ×1 at 0.3828 0.9688 0.0055
Mg ×1 at 0.5996 0.1807 0.7685
Mg ×1 at 0.5846 0.1487 0.2539
Mg ×1 at 0.1315 0.0927 0.7101
Mg ×1 at 0.0656 0.1436 0.2474
Mg ×1 at 0.6110 0.6881 0.7610
Mg ×1 at 0.6964 0.6325 0.2253
Mg ×1 at 0.1800 0.5506 0.6796
Mg ×1 at 0.2105 0.5105 0.3679
Zr ×1 at 0.7350 0.3937 0.5049
B ×1 at 0.4426 0.2160 0.5341
Volume 345.8 Å³ per formula unit, formation energy 0.104 eV/atom

---

Mn4B
Space group F222 (No. 22), 40 atoms in the conventional cell
Cell: a = 4.108 Å, b = 7.217 Å, c = 14.074 Å
Mn ×8 at 0.5000 0.0000 0.0837
Mn ×8 at 0.2500 0.7500 0.1671
Mn ×8 at 0.0000 0.1692 0.0000
Mn ×8 at 0.2500 0.0910 0.2500
B ×8 at 0.0000 0.0000 0.8745
Volume 52.2 Å³ per formula unit, formation energy -0.072 eV/atom

---

MnB2
Space group P6/mmm (No. 191), 3 atoms in the conventional cell
Cell: a = 2.978 Å, c = 3.028 Å
Mn ×1 at 0.0000 0.0000 0.0000
B ×2 at 0.3333 0.6667 0.5000
Volume 23.3 Å³ per formula unit, formation energy -0.259 eV/atom

---

MnB4
Space group Pnnm (No. 58), 10 atoms in the conventional cell
Cell: a = 4.627 Å, b = 5.349 Å, c = 2.926 Å
Mn ×2 at 0.5000 0.0000 0.0000
B ×4 at 0.6611 0.3714 0.0000
B ×4 at 0.7379 0.6853 0.0000
Volume 36.2 Å³ per formula unit, formation energy -0.209 eV/atom

# BJ3 in P6_3/m (No. 176): J = Cl, Br and I (±0.03 eV/atom)

compound: BCl3, BBr3, BI3
a (Å): 5.990, 6.370, 6.948
c (Å): 6.410, 6.765, 7.194
volume per formula unit (Å³): 99.6, 118.9, 150.4
formation energy from the elements (eV/atom): -1.152, -0.605, -0.104

# AXB4, space group Pbam: distance from A to its nearest neighbours in Å

| A \ X | W | Re | Os |
| --- | --- | --- | --- |
| Gd |  | 2.67 | 2.65 |
| Tb | 2.67 | 2.65 | 2.64 |
| Dy | 2.66 |  | 2.63 |
| Ho |  | 2.63 | 2.62 |
| Er | 2.64 | 2.63 |  |

# Crystal structures of B (±0.6 kJ/mol)

a) P1, 7.6 Å³ per formula unit, relative energy 32.4 kJ/mol
   B: 4 to 7 B at 1.65–1.96 Å
b) Pc, 7.4 Å³ per formula unit, relative energy 13.9 kJ/mol
   B: 5 to 7 B at 1.62–2.01 Å
c) R-3m, 7.7 Å³ per formula unit, relative energy 5.4 kJ/mol
   B: 6 to 9 B at 1.63–2.00 Å
d) R-3m, 7.2 Å³ per formula unit, relative energy 0.0 kJ/mol
   B: 6 to 7 B at 1.66–2.00 Å
e) P1, 8.4 Å³ per formula unit, relative energy 45.3 kJ/mol
   B: 4 to 7 B at 1.57–2.01 Å
f) C2/m, 11.0 Å³ per formula unit, relative energy 54.9 kJ/mol
   B: 3 to 6 B at 1.58–1.89 Å

# LB12 in Fm-3m (No. 225): L = Sm, Eu, Tb, Dy, Ho, Er, Tm and Lu (±5 kJ/mol per atom)

- SmB12: a 7.503 Å, volume per formula unit 105.6 Å³, L–B distance 2.79 Å, formation energy -311 kJ/mol
- EuB12: a 7.500 Å, volume per formula unit 105.5 Å³, L–B distance 2.79 Å, formation energy -218 kJ/mol
- TbB12: a 7.474 Å, volume per formula unit 104.4 Å³, L–B distance 2.78 Å, formation energy -317 kJ/mol
- DyB12: a 7.465 Å, volume per formula unit 104.0 Å³, L–B distance 2.77 Å, formation energy -323 kJ/mol
- HoB12: a 7.454 Å, volume per formula unit 103.5 Å³, L–B distance 2.77 Å, formation energy -325 kJ/mol
- ErB12: a 7.446 Å, volume per formula unit 103.2 Å³, L–B distance 2.77 Å, formation energy -324 kJ/mol
- TmB12: a 7.439 Å, volume per formula unit 102.9 Å³, L–B distance 2.76 Å, formation energy -318 kJ/mol
- LuB12: a 7.431 Å, volume per formula unit 102.6 Å³, L–B distance 2.76 Å, formation energy -308 kJ/mol

# Relaxed crystal structures

ScZrB24
Space group R-3m (No. 166), 78 atoms in the conventional cell
Cell: a = 5.218 Å, c = 25.570 Å
Zr ×3 at 0.0000 0.0000 0.0000; neighbours 24 B at 2.74 Å
Sc ×3 at 0.3333 0.6667 0.1667; neighbours 24 B at 2.74 Å
B ×36 at 0.6607 0.9999 0.2500; neighbours 5 B at 1.68–1.77 Å, 1 Sc at 2.74 Å, 1 Zr at 2.74 Å
B ×18 at 0.4406 0.2203 0.1398; neighbours 5 B at 1.68–1.77 Å, 2 Sc at 2.74 Å
B ×18 at 0.8930 0.4465 0.0268; neighbours 5 B at 1.68–1.77 Å, 2 Zr at 2.74 Å
Volume 201.0 Å³ per formula unit, formation energy -531 kJ/mol

---

BSe2
Space group P2_1/c (No. 14), 24 atoms in the conventional cell
Cell: a = 7.157 Å, b = 11.183 Å, c = 7.953 Å, β = 117.90 °
B ×4 at 0.3183 0.3658 0.2332; neighbours 3 Se at 1.92–1.95 Å
B ×4 at 0.5163 0.1325 0.2499; neighbours 3 Se at 1.92–1.95 Å
Se ×4 at 0.2469 0.5349 0.2263; neighbours 2 B at 1.95 Å
Se ×4 at 0.5800 0.3024 0.2579; neighbours 2 B at 1.92–1.95 Å
Se ×4 at 0.2497 0.0767 0.2224; neighbours 1 B at 1.92 Å, 1 Se at 2.34 Å
Se ×4 at 0.0938 0.2626 0.2129; neighbours 1 B at 1.92 Å, 1 Se at 2.34 Å
Volume 70.3 Å³ per formula unit, formation energy -59 kJ/mol

---

Tl3B3Se10
Space group P-1 (No. 2), 32 atoms in the conventional cell
Cell: a = 7.043 Å, b = 8.001 Å, c = 14.482 Å, α = 105.29 °, β = 96.11 °, γ = 91.77 °
Tl ×2 at 0.3298 0.1666 0.4745; neighbours 7 Se at 3.16–3.74 Å
Tl ×2 at 0.7580 0.5412 0.1504; neighbours 7 Se at 3.19–3.60 Å
Tl ×2 at 0.9813 0.1203 0.2075; neighbours 9 Se at 3.29–3.59 Å
B ×2 at 0.3646 0.9133 0.0887; neighbours 4 Se at 2.03–2.06 Å
B ×2 at 0.2644 0.7124 0.2393; neighbours 4 Se at 2.04–2.07 Å
B ×2 at 0.1046 0.6230 0.4162; neighbours 4 Se at 2.03–2.06 Å
Se ×2 at 0.2189 0.0622 0.0133; neighbours 1 B at 2.05 Å, 1 Se at 2.36 Å, 2 Tl at 3.29–3.36 Å
Se ×2 at 0.5400 0.7485 0.0115; neighbours 1 B at 2.03 Å, 1 Se at 2.36 Å, 2 Tl at 3.23–3.33 Å
Se ×2 at 0.4868 0.0675 0.2189; neighbours 1 B at 2.04 Å, 1 Se at 2.35 Å, 2 Tl at 3.52–3.59 Å
Se ×2 at 0.1591 0.7395 0.1067; neighbours 2 B at 2.05 Å, 2 Tl at 3.36–3.40 Å
Se ×2 at 0.5339 0.8314 0.2848; neighbours 1 B at 2.06 Å, 1 Se at 2.35 Å, 3 Tl at 3.19–3.74 Å
Se ×2 at 0.2999 0.4541 0.2233; neighbours 1 B at 2.04 Å, 1 Se at 2.35 Å, 2 Tl at 3.38–3.60 Å
Se ×2 at 0.0716 0.8009 0.3369; neighbours 2 B at 2.06 Å, 3 Tl at 3.42–3.58 Å
Se ×2 at 0.3451 0.4927 0.3909; neighbours 1 B at 2.03 Å, 1 Se at 2.35 Å, 2 Tl at 3.16–3.51 Å
Se ×2 at 0.1410 0.7548 0.5586; neighbours 1 B at 2.04 Å, 1 Se at 2.38 Å, 2 Tl at 3.40–3.48 Å
Se ×2 at 0.8481 0.4835 0.3716; neighbours 1 B at 2.04 Å, 1 Se at 2.38 Å, 3 Tl at 3.35–3.46 Å
Volume 390.6 Å³ per formula unit, formation energy -421 kJ/mol

---

TlBSe3
Space group Cc (No. 9), 20 atoms in the conventional cell
Cell: a = 7.210 Å, b = 11.997 Å, c = 6.173 Å, β = 117.92 °
Tl ×4 at 0.7834 0.3253 0.5222; neighbours 8 Se at 3.24–3.67 Å
B ×4 at 0.2475 0.4765 0.4213; neighbours 4 Se at 2.04–2.08 Å
Se ×4 at 0.8652 0.1685 0.1160; neighbours 1 B at 2.06 Å, 1 Se at 2.36 Å, 2 Tl at 3.33–3.40 Å
Se ×4 at 0.5153 0.4347 0.9843; neighbours 1 B at 2.08 Å, 1 Se at 2.36 Å, 3 Tl at 3.24–3.60 Å
Se ×4 at 0.5675 0.0520 0.5548; neighbours 2 B at 2.04 Å, 3 Tl at 3.30–3.67 Å
Volume 117.9 Å³ per formula unit, formation energy -136 kJ/mol